Crystal structures (computed, machine-learned potential, ±0.7 kcal/mol per atom)

### Cs2Sn2O3
Space group Pnma (No. 62), 28 atoms in the conventional cell
Cell: a = 13.499 Å, b = 6.072 Å, c = 8.832 Å
Cs ×4 at 0.8709 0.2500 0.5316
Cs ×4 at 0.5928 0.2500 0.3362
Sn ×4 at 0.6322 0.2500 0.7786
Sn ×4 at 0.8022 0.2500 0.0796
O ×8 at 0.7725 0.0027 0.2326
O ×4 at 0.6573 0.2500 0.0064
Volume 181.0 Å³ per formula unit, formation energy -267 kcal/mol

### Cs4SnO4
Space group P2_1/c (No. 14), 36 atoms in the conventional cell
Cell: a = 11.682 Å, b = 7.232 Å, c = 11.540 Å, β = 111.68 °
Cs ×4 at 0.8721 0.3313 0.8918
Cs ×4 at 0.4354 0.4175 0.2934
Cs ×4 at 0.6569 0.3855 0.0783
Cs ×4 at 0.0776 0.3215 0.7096
Sn ×4 at 0.7396 0.6247 0.4900
O ×4 at 0.5803 0.7703 0.9765
O ×4 at 0.2881 0.9881 0.1656
O ×4 at 0.8554 0.6696 0.0069
O ×4 at 0.1889 0.9671 0.8609
Volume 226.5 Å³ per formula unit, formation energy -359 kcal/mol

### CsSrO3
Space group Pm-3m (No. 221), 5 atoms in the conventional cell
Cell: a = 4.998 Å
Cs ×1 at 0.0000 0.0000 0.0000
Sr ×1 at 0.5000 0.5000 0.5000
O ×3 at 0.5000 0.5000 0.0000
Volume 124.8 Å³ per formula unit, formation energy -132 kcal/mol
Same arrangement of atoms: RbAgBr3, KAcO3, BaCdO3, KTcO3

### Cs3Ta5O14
Space group Pbam (No. 55), 88 atoms in the conventional cell
Cell: a = 7.416 Å, b = 26.220 Å, c = 7.375 Å
Cs ×4 at 0.3318 0.2908 0.0000
Cs ×4 at 0.8393 0.1198 0.5000
Cs ×4 at 0.2580 0.0230 0.5000
Ta ×8 at 0.8367 0.3480 0.7452
Ta ×4 at 0.4282 0.5546 0.0000
Ta ×4 at 0.5973 0.2456 0.5000
Ta ×4 at 0.4127 0.9430 0.0000
O ×8 at 0.3414 0.5975 0.1917
O ×4 at 0.1614 0.5158 0.0000
O ×4 at 0.8543 0.2276 0.5000
O ×4 at 0.6584 0.8745 0.5000
O ×4 at 0.3314 0.4183 0.0000
O ×4 at 0.8704 0.3321 0.0000
O ×8 at 0.4558 0.8041 0.3137
O ×8 at 0.3387 0.7014 0.6944
O ×4 at 0.0000 0.0000 0.8246
O ×8 at 0.9759 0.5891 0.2113
Volume 358.5 Å³ per formula unit, formation energy -1511 kcal/mol

### CsTaO3
Space group P4mm (No. 99), 5 atoms in the conventional cell
Cell: a = 3.817 Å, c = 6.056 Å
Cs ×1 at 0.0000 0.0000 0.9161
Ta ×1 at 0.5000 0.5000 0.4279
O ×2 at 0.5000 0.0000 0.5111
O ×1 at 0.5000 0.5000 0.1331
Volume 88.3 Å³ per formula unit, formation energy -324 kcal/mol
Same arrangement of atoms: KTiO3

### CsTcO4
Space group Pnma (No. 62), 24 atoms in the conventional cell
Cell: a = 5.569 Å, b = 5.897 Å, c = 14.168 Å
Cs ×4 at 0.4671 0.7500 0.1269
Tc ×4 at 0.5535 0.7500 0.6192
O ×8 at 0.4969 0.9883 0.6852
O ×4 at 0.1491 0.2500 0.4142
O ×4 at 0.6260 0.2500 0.4792
Volume 116.3 Å³ per formula unit, formation energy -242 kcal/mol